## Crystal structures (calculated, ±0.7 kcal/mol per atom)

Sr2HfO4
Space group I4_1/acd (No. 142), 56 atoms in the conventional cell, origin choice 2
Cell: a = 5.684 Å, c = 26.020 Å
Sr ×16 at 0.5000 0.2500 0.7997; neighbours 9 O at 2.44–3.11 Å
Hf ×8 at 0.5000 0.7500 0.8750; neighbours 6 O at 2.05–2.10 Å
O ×16 at 0.1994 0.4494 0.6250; neighbours 2 Hf at 2.05 Å, 4 Sr at 2.53–3.11 Å
O ×16 at 0.5000 0.2500 0.5441; neighbours 1 Hf at 2.10 Å, 5 Sr at 2.44–2.85 Å
Volume 105.1 Å³ per formula unit, formation energy -569 kcal/mol

YI3O11
Space group P-1 (No. 2), 30 atoms in the conventional cell
Cell: a = 7.153 Å, b = 7.378 Å, c = 9.309 Å, α = 82.72 °, β = 89.19 °, γ = 66.63 °
Y ×2 at 0.7325 0.6782 0.1731; neighbours 8 O at 2.28–2.55 Å
I ×2 at 0.6923 0.2651 0.4683; neighbours 3 O at 1.79–1.84 Å
I ×2 at 0.7301 0.3940 0.8710; neighbours 3 O at 1.81 Å
I ×2 at 0.1438 0.1487 0.1960; neighbours 4 O at 1.81–2.44 Å
O ×2 at 0.6185 0.5122 0.3604; neighbours 1 I at 1.84 Å, 1 Y at 2.33 Å
O ×2 at 0.8934 0.1135 0.3654; neighbours 2 I at 1.79–2.44 Å
O ×2 at 0.8262 0.3053 0.6151; neighbours 1 I at 1.80 Å
O ×2 at 0.6220 0.2092 0.8747; neighbours 1 I at 1.81 Å, 1 Y at 2.36 Å
O ×2 at 0.9966 0.2265 0.8914; neighbours 1 I at 1.81 Å, 1 Y at 2.36 Å
O ×2 at 0.7053 0.4258 0.0621; neighbours 1 I at 1.82 Å, 1 Y at 2.31 Å
O ×2 at 0.3232 0.0451 0.3493; neighbours 1 I at 1.81 Å
O ×2 at 0.0352 0.4093 0.2265; neighbours 1 I at 1.82 Å, 1 Y at 2.29 Å
O ×2 at 0.3205 0.1924 0.0653; neighbours 1 I at 1.83 Å, 1 Y at 2.28 Å
O ×2 at 0.8509 0.6949 0.4268; neighbours 1 Y at 2.55 Å
O ×2 at 0.6054 0.0370 0.2195; neighbours 1 Y at 2.53 Å
Volume 223.5 Å³ per formula unit, formation energy -205 kcal/mol

Cs2TmCl4
Space group I4/mmm (No. 139), 14 atoms in the conventional cell
Cell: a = 5.376 Å, c = 17.085 Å
Cs ×4 at 0.5000 0.5000 0.1425; neighbours 9 Cl at 3.37–3.81 Å
Tm ×2 at 0.5000 0.5000 0.5000; neighbours 6 Cl at 2.69–2.73 Å
Cl ×4 at 0.5000 0.5000 0.3399; neighbours 1 Tm at 2.73 Å, 5 Cs at 3.37–3.81 Å
Cl ×4 at 0.0000 0.5000 0.0000; neighbours 2 Tm at 2.69 Å, 4 Cs at 3.63 Å
Volume 246.9 Å³ per formula unit, formation energy -392 kcal/mol